Relaxed crystal structure (calculated, ±3 kJ/mol per atom)

### Sr2CaV2Si4O14
Space group P1 (No. 1), 23 atoms in the conventional cell
Cell: a = 5.776 Å, b = 7.156 Å, c = 7.573 Å, α = 88.74 °, β = 75.11 °, γ = 76.20 °
Sr ×1 at 0.8313 0.7446 0.4256; neighbours 9 O at 2.41–3.09 Å
Sr ×1 at 0.1409 0.2551 0.5605; neighbours 9 O at 2.37–3.33 Å
Ca ×1 at 0.9255 0.5413 0.9620; neighbours 7 O at 2.28–3.03 Å
V ×1 at 0.1207 0.9080 0.8421; neighbours 6 O at 1.84–2.48 Å, 1 V at 2.77 Å
V ×1 at 0.8667 0.1344 0.1567; neighbours 5 O at 1.85–2.10 Å, 1 V at 2.77 Å
Si ×1 at 0.5106 0.4859 0.7979; neighbours 4 O at 1.60–1.64 Å
Si ×1 at 0.4682 0.5292 0.2349; neighbours 4 O at 1.57–1.66 Å
Si ×1 at 0.3943 0.9728 0.1994; neighbours 4 O at 1.60–1.64 Å
Si ×1 at 0.5747 0.0336 0.7720; neighbours 4 O at 1.61–1.65 Å
O ×1 at 0.4866 0.7544 0.2579; neighbours 2 Si at 1.62–1.66 Å, 1 Sr at 2.61 Å, 1 Ca at 3.03 Å
O ×1 at 0.5052 0.2645 0.7509; neighbours 2 Si at 1.62–1.64 Å, 1 Sr at 2.85 Å
O ×1 at 0.4934 0.4993 0.0165; neighbours 2 Si at 1.64 Å, 1 Ca at 2.51 Å
O ×1 at 0.4470 0.9669 0.9763; neighbours 2 Si at 1.64 Å, 1 V at 2.48 Å
O ×1 at 0.7699 0.5291 0.6958; neighbours 1 Si at 1.60 Å, 1 Ca at 2.42 Å, 2 Sr at 2.54 Å
O ×1 at 0.7395 0.4191 0.2561; neighbours 1 Si at 1.62 Å, 1 V at 2.08 Å, 1 Ca at 2.45 Å, 1 Sr at 2.90 Å
O ×1 at 0.1053 0.0581 0.2982; neighbours 1 Si at 1.62 Å, 1 V at 1.93 Å, 2 Sr at 2.54–3.05 Å
O ×1 at 0.4250 0.9511 0.6514; neighbours 1 Si at 1.61 Å, 1 V at 2.05 Å, 2 Sr at 2.59–2.65 Å
O ×1 at 0.9943 0.1967 0.9191; neighbours 2 V at 1.85–2.06 Å, 1 Ca at 2.42 Å, 1 Sr at 2.68 Å
O ×1 at 0.9616 0.8426 0.0700; neighbours 2 V at 1.84–2.10 Å, 1 Ca at 2.40 Å, 1 Sr at 2.73 Å
O ×1 at 0.5426 0.1032 0.2730; neighbours 1 Si at 1.60 Å, 1 V at 1.92 Å, 2 Sr at 2.76–3.09 Å
O ×1 at 0.8676 0.9429 0.7035; neighbours 1 Si at 1.61 Å, 1 V at 1.98 Å, 2 Sr at 2.64–3.06 Å
O ×1 at 0.2594 0.6149 0.7650; neighbours 1 Si at 1.60 Å, 1 V at 2.10 Å, 1 Ca at 2.28 Å, 1 Sr at 3.33 Å
O ×1 at 0.2156 0.5023 0.3569; neighbours 1 Si at 1.57 Å, 2 Sr at 2.37–2.41 Å
Volume 293.5 Å³ per formula unit, formation energy -6874 kJ/mol

* * *

Relaxed crystal structures (±0.05 eV/atom)

LiBa2Y2Fe4O10
Space group P1 (No. 1), 19 atoms in the conventional cell
Cell: a = 3.870 Å, b = 7.970 Å, c = 8.024 Å, α = 84.75 °, β = 85.74 °, γ = 89.63 °
Ba ×1 at 0.9948 0.4892 0.0172; neighbours 12 O at 2.68–3.57 Å
Ba ×1 at 0.9312 0.9679 0.9357; neighbours 10 O at 2.58–3.46 Å
Li ×1 at 0.2648 0.1246 0.1653; neighbours 3 O at 1.79–1.87 Å
Y ×1 at 0.0046 0.9918 0.5026; neighbours 8 O at 2.34–2.51 Å
Y ×1 at 0.0173 0.5204 0.5032; neighbours 8 O at 2.35–2.63 Å
Fe ×1 at 0.5245 0.7716 0.2621; neighbours 5 O at 2.00–2.17 Å
Fe ×1 at 0.4776 0.2468 0.7281; neighbours 5 O at 1.89–2.02 Å
Fe ×1 at 0.4820 0.7285 0.7356; neighbours 5 O at 1.96–2.17 Å
Fe ×1 at 0.5587 0.2743 0.3350; neighbours 4 O at 1.89–2.02 Å
O ×1 at 0.5454 0.5120 0.3255; neighbours 2 Fe at 1.89–2.09 Å, 2 Y at 2.40 Å, 2 Ba at 2.94–3.40 Å
O ×1 at 0.4895 0.4914 0.6762; neighbours 2 Fe at 1.96–1.99 Å, 2 Y at 2.37 Å, 2 Ba at 3.22–3.48 Å
O ×1 at 0.5307 0.0215 0.3271; neighbours 1 Li at 1.85 Å, 2 Fe at 2.02–2.11 Å, 2 Y at 2.39 Å, 1 Ba at 3.46 Å
O ×1 at 0.4862 0.0010 0.6842; neighbours 2 Fe at 2.02–2.17 Å, 2 Y at 2.39–2.45 Å, 2 Ba at 2.74–2.83 Å
O ×1 at 0.0536 0.2638 0.3178; neighbours 1 Li at 1.87 Å, 2 Fe at 1.91–1.97 Å, 2 Y at 2.51–2.63 Å, 1 Ba at 2.89 Å
O ×1 at 0.9950 0.7427 0.6831; neighbours 2 Fe at 1.96–2.00 Å, 2 Y at 2.35–2.38 Å, 2 Ba at 2.82–3.21 Å
O ×1 at 0.0143 0.7731 0.3271; neighbours 2 Fe at 2.00 Å, 2 Y at 2.34 Å, 2 Ba at 3.41–3.52 Å
O ×1 at 0.9879 0.2442 0.6668; neighbours 2 Fe at 1.99 Å, 2 Y at 2.46–2.50 Å, 2 Ba at 2.94–3.57 Å
O ×1 at 0.4732 0.7322 0.0007; neighbours 2 Fe at 2.13–2.17 Å, 4 Ba at 2.58–2.85 Å
O ×1 at 0.4354 0.2197 0.9649; neighbours 1 Li at 1.79 Å, 1 Fe at 1.89 Å, 4 Ba at 2.78–3.14 Å
Volume 245.8 Å³ per formula unit, formation energy -2.450 eV/atom

---

Li2La2Ti3O10
Space group I4/mmm (No. 139), 34 atoms in the conventional cell
Cell: a = 3.843 Å, c = 26.102 Å
Li ×4 at 0.5000 0.0000 0.2500; neighbours 4 O at 2.02 Å
La ×4 at 0.0000 0.0000 0.4184; neighbours 12 O at 2.52–2.87 Å
Ti ×4 at 0.0000 0.0000 0.1589; neighbours 6 O at 1.76–2.24 Å
Ti ×2 at 0.0000 0.0000 0.0000; neighbours 6 O at 1.91 Å
O ×8 at 0.5000 0.0000 0.3561; neighbours 2 Ti at 1.96 Å, 2 La at 2.52 Å
O ×4 at 0.5000 0.5000 0.2736; neighbours 1 Ti at 1.76 Å, 4 Li at 2.02 Å
O ×4 at 0.0000 0.5000 0.0000; neighbours 2 Ti at 1.92 Å, 4 La at 2.87 Å
O ×4 at 0.5000 0.5000 0.4268; neighbours 2 Ti at 1.91–2.24 Å, 4 La at 2.73 Å
Volume 192.8 Å³ per formula unit, formation energy -3.367 eV/atom

---

Al2SiO5
Space group Pnma (No. 62), 32 atoms in the conventional cell
Cell: a = 7.644 Å, b = 5.753 Å, c = 7.470 Å
Al ×4 at 0.5000 0.0000 0.5000; neighbours 6 O at 1.86–1.95 Å
Al ×4 at 0.3448 0.2500 0.8579; neighbours 4 O at 1.70–1.79 Å
Si ×4 at 0.8401 0.7500 0.6539; neighbours 4 O at 1.57–1.64 Å
O ×8 at 0.7775 0.0144 0.1259; neighbours 1 Si at 1.64 Å, 2 Al at 1.79–1.95 Å
O ×4 at 0.0023 0.7500 0.5240; neighbours 1 Si at 1.57 Å, 1 Al at 1.70 Å
O ×4 at 0.9087 0.7500 0.8607; neighbours 1 Si at 1.63 Å, 2 Al at 1.91 Å
O ×4 at 0.9335 0.2500 0.8566; neighbours 3 Al at 1.74–1.86 Å
Volume 82.1 Å³ per formula unit, formation energy -3.376 eV/atom

---

NbS2O8
Space group Pbca (No. 61), 88 atoms in the conventional cell
Cell: a = 9.261 Å, b = 12.842 Å, c = 9.486 Å
Nb ×8 at 0.8908 0.3711 0.3544; neighbours 6 O at 2.00–2.07 Å
S ×8 at 0.9358 0.7830 0.4269; neighbours 4 O at 1.41–1.51 Å
S ×8 at 0.3145 0.0160 0.3477; neighbours 4 O at 1.41–1.50 Å
O ×8 at 0.3048 0.0237 0.5041; neighbours 1 S at 1.49 Å, 1 Nb at 2.06 Å
O ×8 at 0.0152 0.1314 0.4927; neighbours 1 S at 1.41 Å
O ×8 at 0.5242 0.1793 0.4845; neighbours 1 S at 1.49 Å, 1 Nb at 2.07 Å
O ×8 at 0.7735 0.7799 0.4130; neighbours 1 S at 1.51 Å, 1 Nb at 2.00 Å
O ×8 at 0.2706 0.4202 0.3115; neighbours 1 S at 1.50 Å, 1 Nb at 2.03 Å
O ×8 at 0.0322 0.4871 0.3140; neighbours 1 S at 1.50 Å, 1 Nb at 2.02 Å
O ×8 at 0.9906 0.7816 0.2783; neighbours 1 S at 1.50 Å, 1 Nb at 2.03 Å
O ×8 at 0.2706 0.1066 0.2753; neighbours 1 S at 1.41 Å
Volume 141.0 Å³ per formula unit, formation energy -1.751 eV/atom

---

InN
Space group Fm-3m (No. 225), 8 atoms in the conventional cell
Cell: a = 4.625 Å
In ×4 at 0.0000 0.0000 0.5000; neighbours 6 N at 2.31 Å
N ×4 at 0.5000 0.0000 0.5000; neighbours 6 In at 2.31 Å
Volume 24.7 Å³ per formula unit

---

Ba3Fe2N4
Space group C2/c (No. 15), 36 atoms in the conventional cell
Cell: a = 11.727 Å, b = 8.950 Å, c = 5.980 Å, β = 94.49 °
Ba ×8 at 0.6247 0.3653 0.0697; neighbours 7 N at 2.70–3.34 Å
Ba ×4 at 0.5000 0.0961 0.7500; neighbours 6 N at 2.70–3.00 Å
Fe ×8 at 0.2879 0.8763 0.5669; neighbours 4 N at 1.97–2.00 Å, 1 Fe at 2.54 Å
N ×8 at 0.6280 0.3066 0.5187; neighbours 2 Fe at 1.98–2.00 Å, 5 Ba at 2.73–3.34 Å
N ×8 at 0.3160 0.9468 0.8776; neighbours 2 Fe at 1.97–1.99 Å, 5 Ba at 2.70–3.26 Å
Volume 156.4 Å³ per formula unit, formation energy -0.416 eV/atom

---

LiGaBr3
Space group P2_1/m (No. 11), 20 atoms in the conventional cell
Cell: a = 6.470 Å, b = 10.299 Å, c = 7.854 Å, β = 93.09 °
Li ×2 at 0.5000 0.5000 0.0000; neighbours 6 Br at 2.66–2.80 Å
Li ×2 at 0.0000 0.5000 0.5000; neighbours 6 Br at 2.75–2.82 Å
Ga ×2 at 0.4756 0.7500 0.4604; neighbours 3 Br at 2.39 Å, 1 Ga at 2.39 Å
Ga ×2 at 0.6357 0.2500 0.2543; neighbours 3 Br at 2.38 Å, 1 Ga at 2.39 Å
Br ×4 at 0.8420 0.4311 0.1809; neighbours 1 Ga at 2.38 Å, 2 Li at 2.66–2.75 Å
Br ×2 at 0.1597 0.2500 0.5708; neighbours 1 Ga at 2.39 Å, 2 Li at 2.82 Å
Br ×4 at 0.3300 0.9332 0.3079; neighbours 1 Ga at 2.40 Å, 2 Li at 2.77–2.80 Å
Br ×2 at 0.3628 0.2500 0.0378; neighbours 1 Ga at 2.38 Å, 2 Li at 2.74 Å
Volume 130.7 Å³ per formula unit, formation energy -1.272 eV/atom

---

CuW3Br7
Space group Pn-3 (No. 201), 88 atoms in the conventional cell, origin choice 2
Cell: a = 13.342 Å
Cu ×8 at 0.4349 0.4349 0.4349; neighbours 3 Br at 2.38 Å
W ×24 at 0.0260 0.6329 0.5325; neighbours 5 Br at 2.60–2.63 Å, 4 W at 2.63 Å
Br ×24 at 0.9268 0.6898 0.3734; neighbours 3 W at 2.60 Å
Br ×24 at 0.3179 0.4190 0.5684; neighbours 1 Cu at 2.38 Å, 1 W at 2.61 Å
Br ×8 at 0.1397 0.1397 0.1397; neighbours 3 W at 2.63 Å
Volume 296.8 Å³ per formula unit, formation energy -0.537 eV/atom